Relaxed crystal structures (computed, machine-learned potential, ±0.07 eV/atom)

ErPaRu2
Space group Fm-3m (No. 225), 16 atoms in the conventional cell
Cell: a = 6.765 Å
Er ×4 at 0.0000 0.5000 0.5000; neighbours 8 Ru at 2.93 Å, 6 Pa at 3.38 Å
Pa ×4 at 0.0000 0.0000 0.5000; neighbours 8 Ru at 2.93 Å, 6 Er at 3.38 Å, 12 Pa at 4.78 Å
Ru ×8 at 0.7500 0.7500 0.7500; neighbours 4 Er at 2.93 Å, 4 Pa at 2.93 Å, 6 Ru at 3.38 Å
Volume 77.4 Å³ per formula unit, formation energy −0.463 eV/atom
Same arrangement of atoms: TbRu2Sn, ScCo2Al

---

ErPaTc2
Space group Fm-3m (No. 225), 16 atoms in the conventional cell
Cell: a = 6.775 Å
Er ×4 at 0.5000 0.0000 0.0000; neighbours 8 Tc at 2.93 Å, 6 Pa at 3.39 Å
Pa ×4 at 0.5000 0.0000 0.5000; neighbours 8 Tc at 2.93 Å, 6 Er at 3.39 Å, 12 Pa at 4.79 Å
Tc ×8 at 0.2500 0.2500 0.2500; neighbours 4 Pa at 2.93 Å, 4 Er at 2.93 Å, 6 Tc at 3.39 Å
Volume 77.7 Å³ per formula unit, formation energy −0.200 eV/atom
Same arrangement of atoms: LuPt2Cd, HoPt2Cd, DyThTc2

---

Er3Pb
Space group P6_3/mmc (No. 194), 8 atoms in the conventional cell
Cell: a = 6.715 Å, c = 5.534 Å
Er ×6 at 0.1682 0.3364 0.2500; neighbours 8 Er at 3.33–3.39 Å, 4 Pb at 3.36 Å
Pb ×2 at 0.3333 0.6667 0.7500; neighbours 12 Er at 3.36 Å
Volume 108.0 Å³ per formula unit, formation energy −0.363 eV/atom
Same arrangement of atoms: Cu3Ga, CrTl3, RuRh3, Y3Pu

---

ErPb3
Space group Pm-3m (No. 221), 4 atoms in the conventional cell
Cell: a = 4.764 Å
Er ×1 at 0.5000 0.5000 0.5000; neighbours 12 Pb at 3.37 Å
Pb ×3 at 0.5000 0.0000 0.0000; neighbours 4 Er at 3.37 Å, 8 Pb at 3.37 Å
Volume 108.1 Å³ per formula unit, formation energy −0.381 eV/atom
Same arrangement of atoms: InGa3, LiPt3, Pd3Tl, ZnHg3

---

Er5Pb4
Space group Pnma (No. 62), 36 atoms in the conventional cell
Cell: a = 8.044 Å, b = 15.280 Å, c = 8.065 Å
Er ×8 at 0.6179 0.6197 0.1573; neighbours 6 Pb at 3.04–3.19 Å, 9 Er at 3.56–4.38 Å
Er ×8 at 0.4562 0.6008 0.6744; neighbours 7 Pb at 3.08–3.91 Å, 10 Er at 3.68–4.56 Å
Er ×4 at 0.7847 0.7500 0.4970; neighbours 6 Pb at 3.05–3.19 Å, 8 Er at 3.56–3.77 Å
Pb ×8 at 0.7234 0.4557 0.9719; neighbours 8 Er at 3.04–3.91 Å
Pb ×4 at 0.4225 0.7500 0.3745; neighbours 8 Er at 3.08–3.33 Å, 1 Pb at 3.15 Å
Pb ×4 at 0.6455 0.7500 0.8494; neighbours 8 Er at 3.05–3.39 Å, 1 Pb at 3.15 Å
Volume 247.8 Å³ per formula unit, formation energy −0.733 eV/atom

---

ErPd2Pb
Space group Fm-3m (No. 225), 16 atoms in the conventional cell
Cell: a = 6.714 Å
Er ×4 at 0.0000 0.0000 0.0000; neighbours 8 Pd at 2.91 Å, 6 Pb at 3.36 Å
Pd ×8 at 0.2500 0.7500 0.2500; neighbours 4 Pb at 2.91 Å, 4 Er at 2.91 Å, 6 Pd at 3.36 Å
Pb ×4 at 0.0000 0.0000 0.5000; neighbours 8 Pd at 2.91 Å, 6 Er at 3.36 Å
Volume 75.7 Å³ per formula unit, formation energy −0.835 eV/atom
Same arrangement of atoms: LiZr2Os, Tm2RuPt, RhAgCd2, Sc2OsCo

---

PbEr2S4
Space group Cmc2_1 (No. 36), 112 atoms in the conventional cell
Cell: a = 7.875 Å, b = 28.382 Å, c = 11.984 Å
Er ×4 at 0.5000 0.9326 0.5874; neighbours 6 S at 2.67–2.72 Å
Er ×4 at 0.0000 0.8247 0.0629; neighbours 6 S at 2.66–2.71 Å
Er ×4 at 0.0000 0.9319 0.5788; neighbours 6 S at 2.69–2.74 Å
Er ×4 at 0.5000 0.8235 0.0661; neighbours 6 S at 2.66–2.72 Å
Er ×8 at 0.2499 0.8193 0.7157; neighbours 6 S at 2.68–2.75 Å
Er ×8 at 0.2502 0.9222 0.2340; neighbours 6 S at 2.68–2.73 Å
Pb ×4 at 0.0000 0.9615 0.8767; neighbours 7 S at 2.81–3.37 Å
Pb ×4 at 0.5000 0.9517 0.9376; neighbours 7 S at 2.83–3.34 Å
Pb ×8 at 0.2497 0.7919 0.4073; neighbours 7 S at 2.92–3.18 Å
S ×8 at 0.2516 0.8875 0.0216; neighbours 3 Er at 2.71–2.73 Å, 2 Pb at 2.86–3.37 Å
S ×4 at 0.0000 0.8373 0.5607; neighbours 3 Er at 2.69–2.75 Å, 2 Pb at 2.98 Å
S ×8 at 0.2476 0.7642 0.1117; neighbours 3 Er at 2.66–2.68 Å, 1 Pb at 2.92 Å
S ×4 at 0.5000 0.9792 0.1645; neighbours 3 Er at 2.67 Å, 1 Pb at 2.83 Å
S ×8 at 0.2467 0.9133 0.7337; neighbours 3 Er at 2.68–2.74 Å, 2 Pb at 2.93–3.34 Å
S ×4 at 0.5000 0.7894 0.8536; neighbours 3 Er at 2.71–2.72 Å, 2 Pb at 3.10 Å
S ×4 at 0.0000 0.9831 0.1822; neighbours 3 Er at 2.70–2.71 Å, 1 Pb at 2.81 Å
S ×4 at 0.0000 0.8591 0.2731; neighbours 3 Er at 2.70 Å, 2 Pb at 3.18 Å
S ×4 at 0.5000 0.8384 0.5631; neighbours 3 Er at 2.69–2.74 Å, 2 Pb at 3.02 Å
S ×4 at 0.0000 0.7893 0.8525; neighbours 3 Er at 2.70 Å, 2 Pb at 3.10 Å
S ×8 at 0.2527 0.9593 0.4416; neighbours 3 Er at 2.70–2.72 Å, 2 Pb at 3.10–3.19 Å
S ×4 at 0.5000 0.8588 0.2752; neighbours 3 Er at 2.70 Å, 2 Pb at 3.16 Å
Volume 167.4 Å³ per formula unit, formation energy −1.865 eV/atom

---

Pb3Er2Sn3S12
Space group Pmc2_1 (No. 26), 40 atoms in the conventional cell
Cell: a = 3.864 Å, b = 20.079 Å, c = 11.460 Å
Er ×2 at 0.5000 0.5886 0.6430; neighbours 8 S at 2.79–3.03 Å
Er ×2 at 0.5000 0.1063 0.8275; neighbours 7 S at 2.74–2.81 Å
Sn ×2 at 0.0000 0.2492 0.0022; neighbours 6 S at 2.50–2.61 Å
Sn ×2 at 0.0000 0.0901 0.5206; neighbours 6 S at 2.51–2.59 Å
Sn ×2 at 0.0000 0.5708 0.9913; neighbours 5 S at 2.43–2.54 Å
Pb ×2 at 0.5000 0.2624 0.4058; neighbours 8 S at 2.93–3.17 Å
Pb ×2 at 0.5000 0.0855 0.2080; neighbours 7 S at 2.86–3.22 Å
Pb ×2 at 0.5000 0.3779 0.7684; neighbours 8 S at 2.86–3.18 Å
S ×2 at 0.0000 0.1242 0.9938; neighbours 1 Sn at 2.51 Å, 2 Er at 2.74 Å, 2 Pb at 3.22 Å
S ×2 at 0.0000 0.3729 0.9801; neighbours 1 Sn at 2.50 Å, 2 Er at 2.80 Å, 2 Pb at 3.10 Å
S ×2 at 0.0000 0.4911 0.6826; neighbours 1 Sn at 2.52 Å, 2 Er at 2.79 Å, 2 Pb at 3.14 Å
S ×2 at 0.5000 0.7395 0.6467; neighbours 2 Sn at 2.56 Å, 1 Pb at 2.97 Å, 1 Er at 3.03 Å
S ×2 at 0.5000 0.2431 0.8493; neighbours 2 Sn at 2.61 Å, 1 Er at 2.76 Å, 1 Pb at 2.86 Å
S ×2 at 0.5000 0.1608 0.6027; neighbours 2 Sn at 2.58 Å, 1 Er at 2.80 Å, 1 Pb at 3.04 Å
S ×2 at 0.5000 0.0188 0.4372; neighbours 2 Sn at 2.59 Å, 1 Er at 2.81 Å, 1 Pb at 2.95 Å
S ×2 at 0.5000 0.5035 0.9370; neighbours 2 Sn at 2.44 Å, 1 Er at 3.00 Å, 1 Pb at 3.18 Å
S ×2 at 0.0000 0.1596 0.3387; neighbours 1 Sn at 2.51 Å, 4 Pb at 2.86–2.93 Å
S ×2 at 0.0000 0.0322 0.7145; neighbours 1 Sn at 2.51 Å, 2 Er at 2.76 Å, 2 Pb at 3.05 Å
S ×2 at 0.0000 0.6372 0.8030; neighbours 1 Sn at 2.54 Å, 2 Er at 2.84 Å, 2 Pb at 3.03 Å
S ×2 at 0.0000 0.3242 0.5969; neighbours 1 Sn at 2.43 Å, 4 Pb at 2.96–3.17 Å
Volume 444.6 Å³ per formula unit, formation energy −0.993 eV/atom